Relaxed crystal structures (calculated, ±0.05 eV per atom)

Li6V3P8O29
Space group Cc (No. 9), 184 atoms in the conventional cell
Cell: a = 16.675 Å, b = 9.560 Å, c = 13.725 Å, β = 91.35 °
Li ×4 at 0.4545 0.2168 0.0620; neighbours 4 O at 1.94–2.04 Å
Li ×4 at 0.3314 0.0094 0.3900; neighbours 4 O at 1.84–2.19 Å
Li ×4 at 0.1582 0.0795 0.0693; neighbours 4 O at 1.89–2.19 Å
Li ×4 at 0.3298 0.5759 0.4446; neighbours 4 O at 1.92–2.06 Å
Li ×4 at 0.0519 0.7250 0.4446; neighbours 4 O at 1.90–2.00 Å
Li ×4 at 0.4841 0.4727 0.0009; neighbours 4 O at 1.96–2.11 Å
V ×4 at 0.2809 0.7312 0.2267; neighbours 6 O at 1.82–1.99 Å
V ×4 at 0.2189 0.7696 0.7619; neighbours 6 O at 1.76–1.98 Å
V ×4 at 0.0006 0.5705 0.2537; neighbours 6 O at 1.76–2.01 Å
P ×4 at 0.4469 0.2309 0.8417; neighbours 4 O at 1.49–1.60 Å
P ×4 at 0.3948 0.3166 0.3414; neighbours 4 O at 1.48–1.58 Å
P ×4 at 0.3323 0.0174 0.1296; neighbours 4 O at 1.48–1.56 Å
P ×4 at 0.3414 0.5659 0.6522; neighbours 4 O at 1.50–1.60 Å
P ×4 at 0.1646 0.0667 0.8484; neighbours 4 O at 1.49–1.58 Å
P ×4 at 0.1051 0.8278 0.1583; neighbours 4 O at 1.49–1.60 Å
P ×4 at 0.1751 0.5212 0.3625; neighbours 4 O at 1.47–1.58 Å
P ×4 at 0.0425 0.7267 0.6633; neighbours 4 O at 1.47–1.57 Å
O ×4 at 0.0036 0.7499 0.5674; neighbours 1 P at 1.47 Å, 1 Li at 1.90 Å
O ×4 at 0.4657 0.2132 0.3410; neighbours 1 P at 1.54 Å, 1 V at 1.91 Å, 1 Li at 2.00 Å
O ×4 at 0.3848 0.3791 0.0655; neighbours 1 P at 1.50 Å, 3 Li at 1.93–2.10 Å
O ×4 at 0.3647 0.2997 0.8304; neighbours 1 P at 1.53 Å, 1 V at 1.99 Å, 1 Li at 2.06 Å
O ×4 at 0.4398 0.0710 0.8289; neighbours 1 P at 1.54 Å, 1 V at 1.99 Å, 1 Li at 2.15 Å
O ×4 at 0.4083 0.0958 0.1686; neighbours 1 P at 1.56 Å, 1 V at 1.93 Å, 1 Li at 2.03 Å
O ×4 at 0.3400 0.1355 0.6674; neighbours 1 P at 1.56 Å, 1 V at 1.82 Å
O ×4 at 0.3191 0.2244 0.3374; neighbours 1 P at 1.54 Å, 1 V at 1.95 Å, 1 Li at 2.19 Å
O ×4 at 0.3279 0.0263 0.0216; neighbours 1 P at 1.48 Å, 1 Li at 1.84 Å
O ×4 at 0.2450 0.1335 0.8236; neighbours 1 P at 1.53 Å, 1 V at 1.96 Å, 1 Li at 2.17 Å
O ×4 at 0.2572 0.0790 0.1767; neighbours 1 P at 1.54 Å, 1 V at 1.98 Å, 1 Li at 2.19 Å
O ×4 at 0.4004 0.5977 0.7434; neighbours 2 P at 1.58–1.60 Å
O ×4 at 0.4014 0.5824 0.9228; neighbours 1 P at 1.48 Å, 2 Li at 1.95–2.02 Å
O ×4 at 0.3288 0.5894 0.1464; neighbours 1 P at 1.50 Å, 1 V at 1.93 Å
O ×4 at 0.1779 0.0898 0.3500; neighbours 1 P at 1.51 Å, 1 V at 1.94 Å
O ×4 at 0.0769 0.0646 0.5868; neighbours 1 P at 1.49 Å, 2 Li at 1.95 Å
O ×4 at 0.2641 0.6440 0.6724; neighbours 1 P at 1.52 Å, 1 V at 1.89 Å
O ×4 at 0.2215 0.5924 0.2799; neighbours 1 P at 1.54 Å, 1 V at 1.82 Å
O ×4 at 0.1901 0.7786 0.1418; neighbours 1 P at 1.52 Å, 1 V at 1.94 Å
O ×4 at 0.1291 0.8764 0.4391; neighbours 1 P at 1.49 Å, 2 Li at 1.89–1.94 Å
O ×4 at 0.1018 0.8970 0.2640; neighbours 2 P at 1.58 Å
O ×4 at 0.1264 0.7861 0.6708; neighbours 1 P at 1.51 Å, 1 V at 1.97 Å, 1 Li at 1.98 Å
O ×4 at 0.1729 0.6379 0.8310; neighbours 1 P at 1.58 Å, 1 V at 1.76 Å
O ×4 at 0.2170 0.4598 0.9573; neighbours 1 P at 1.47 Å, 1 Li at 1.92 Å
O ×4 at 0.0883 0.5720 0.3567; neighbours 1 P at 1.53 Å, 1 Li at 2.00 Å, 1 V at 2.01 Å
O ×4 at 0.0449 0.7065 0.1645; neighbours 1 P at 1.54 Å, 1 V at 1.94 Å, 1 Li at 2.04 Å
O ×4 at 0.4952 0.2899 0.7510; neighbours 2 P at 1.57–1.60 Å
O ×4 at 0.4883 0.2738 0.9339; neighbours 1 P at 1.49 Å, 2 Li at 1.94–2.11 Å
O ×4 at 0.0462 0.5666 0.6893; neighbours 1 P at 1.57 Å, 1 V at 1.76 Å
Volume 546.9 Å³ per formula unit, formation energy -116.50 eV per formula unit

Pr3ErMn6Fe2Co26
Space group Cm (No. 8), 76 atoms in the conventional cell
Cell: a = 9.579 Å, b = 8.417 Å, c = 12.754 Å, β = 99.85 °
Pr ×2 at 0.1598 0.5000 0.1703; neighbours 15 Co at 3.02–3.23 Å, 1 Fe at 3.09 Å, 3 Mn at 3.27 Å, 4 Pr at 3.97–4.86 Å
Pr ×2 at 0.8410 0.5000 0.8299; neighbours 16 Co at 3.00–3.22 Å, 3 Mn at 3.22–3.23 Å, 3 Er at 3.97–4.86 Å, 1 Pr at 4.86 Å
Pr ×2 at 0.8391 0.5000 0.3300; neighbours 16 Co at 3.02–3.22 Å, 3 Mn at 3.21–3.22 Å, 3 Pr at 3.97–4.86 Å, 1 Er at 4.87 Å
Er ×2 at 0.1617 0.5000 0.6691; neighbours 15 Co at 2.98–3.21 Å, 1 Fe at 3.04 Å, 3 Mn at 3.24 Å, 4 Pr at 3.97–4.87 Å
Mn ×2 at 0.5018 0.5000 0.7523; neighbours 9 Co at 2.40–2.54 Å, 1 Fe at 2.62 Å, 1 Pr at 3.23 Å, 1 Er at 3.25 Å
Mn ×2 at 0.5024 0.5000 0.2533; neighbours 9 Co at 2.41–2.57 Å, 1 Fe at 2.66 Å, 2 Pr at 3.21–3.27 Å
Mn ×4 at 0.7487 0.2536 0.5000; neighbours 9 Co at 2.40–2.55 Å, 1 Fe at 2.64 Å, 1 Pr at 3.22 Å, 1 Er at 3.24 Å
Mn ×4 at 0.7478 0.2540 0.9980; neighbours 9 Co at 2.41–2.56 Å, 1 Fe at 2.64 Å, 2 Pr at 3.22–3.28 Å
Fe ×2 at 0.4084 0.5000 0.5471; neighbours 10 Co at 2.30–2.70 Å, 3 Mn at 2.62–2.64 Å, 1 Er at 3.04 Å
Fe ×2 at 0.4080 0.5000 0.0446; neighbours 10 Co at 2.30–2.70 Å, 3 Mn at 2.64–2.66 Å, 1 Pr at 3.09 Å
Co ×4 at 0.0010 0.2915 0.5021; neighbours 2 Mn at 2.41–2.43 Å, 7 Co at 2.43–2.72 Å, 1 Fe at 2.70 Å, 1 Er at 2.98 Å, 1 Pr at 3.02 Å
Co ×4 at 0.9989 0.2863 0.9984; neighbours 2 Mn at 2.41 Å, 7 Co at 2.43–2.68 Å, 1 Fe at 2.66 Å, 2 Pr at 3.00–3.04 Å
Co ×4 at 0.3533 0.3556 0.8531; neighbours 2 Mn at 2.40–2.43 Å, 7 Co at 2.43–2.71 Å, 1 Fe at 2.70 Å, 1 Er at 2.98 Å, 1 Pr at 3.01 Å
Co ×4 at 0.8575 0.8560 0.3582; neighbours 2 Mn at 2.41 Å, 7 Co at 2.42–2.68 Å, 1 Fe at 2.67 Å, 2 Pr at 3.02–3.04 Å
Co ×4 at 0.1453 0.8541 0.6457; neighbours 2 Mn at 2.40–2.43 Å, 7 Co at 2.43–2.70 Å, 1 Fe at 2.69 Å, 1 Er at 3.00 Å, 1 Pr at 3.01 Å
Co ×4 at 0.1429 0.8566 0.1431; neighbours 2 Mn at 2.41 Å, 7 Co at 2.41–2.70 Å, 1 Fe at 2.67 Å, 2 Pr at 3.02 Å
Co ×2 at 0.8476 0.5000 0.5835; neighbours 7 Co at 2.40–2.68 Å, 2 Mn at 2.45 Å, 1 Er at 3.02 Å, 2 Pr at 3.15–3.22 Å
Co ×2 at 0.8450 0.5000 0.0819; neighbours 7 Co at 2.41–2.69 Å, 2 Mn at 2.44 Å, 3 Pr at 3.03–3.21 Å
Co ×4 at 0.0908 0.2563 0.8256; neighbours 7 Co at 2.39–2.69 Å, 2 Mn at 2.44 Å, 1 Er at 3.02 Å, 2 Pr at 3.16–3.22 Å
Co ×4 at 0.0901 0.2554 0.3282; neighbours 7 Co at 2.42–2.68 Å, 2 Mn at 2.44 Å, 3 Pr at 3.03–3.21 Å
Co ×2 at 0.1564 0.5000 0.9178; neighbours 6 Co at 2.39–2.66 Å, 2 Mn at 2.46 Å, 1 Fe at 2.66 Å, 2 Pr at 3.04–3.21 Å, 1 Er at 3.18 Å
Co ×2 at 0.1569 0.5000 0.4228; neighbours 6 Co at 2.42–2.62 Å, 2 Mn at 2.45 Å, 1 Fe at 2.65 Å, 2 Pr at 3.07–3.23 Å, 1 Er at 3.13 Å
Co ×4 at 0.9081 0.7486 0.6719; neighbours 6 Co at 2.39–2.63 Å, 2 Mn at 2.45 Å, 1 Fe at 2.65 Å, 1 Pr at 3.05 Å, 2 Er at 3.17–3.21 Å
Co ×4 at 0.9079 0.7486 0.1715; neighbours 6 Co at 2.41–2.67 Å, 2 Mn at 2.46 Å, 1 Fe at 2.66 Å, 3 Pr at 3.06–3.20 Å
Co ×2 at 0.5932 0.5000 0.9514; neighbours 1 Fe at 2.30 Å, 3 Mn at 2.54–2.56 Å, 9 Co at 2.68–2.71 Å, 1 Pr at 3.05 Å
Co ×2 at 0.5948 0.5000 0.4547; neighbours 1 Fe at 2.30 Å, 3 Mn at 2.55–2.57 Å, 9 Co at 2.68–2.72 Å, 1 Pr at 3.05 Å
Volume 506.5 Å³ per formula unit, formation energy -1.12 eV per formula unit

MgPrPt
Space group P-62m (No. 189), 9 atoms in the conventional cell
Cell: a = 7.482 Å, c = 4.117 Å
Pr ×3 at 0.4138 0.4138 0.5000; neighbours 5 Pt at 3.05–3.10 Å, 6 Mg at 3.31–3.39 Å, 6 Pr at 3.90–4.12 Å
Mg ×3 at 0.0000 0.2399 0.0000; neighbours 4 Pt at 2.73–2.91 Å, 2 Mg at 3.11 Å, 6 Pr at 3.31–3.39 Å
Pt ×1 at 0.0000 0.0000 0.5000; neighbours 6 Mg at 2.73 Å, 3 Pr at 3.10 Å
Pt ×2 at 0.6667 0.3333 0.0000; neighbours 3 Mg at 2.91 Å, 6 Pr at 3.05 Å
Volume 66.5 Å³ per formula unit, formation energy -2.62 eV per formula unit
Same arrangement of atoms: MgTbPd, NdAuIn, MgNdAg, TmAgGe

RbCo2P2
Space group I4/mmm (No. 139), 10 atoms in the conventional cell
Cell: a = 3.684 Å, c = 13.683 Å
Rb ×2 at 0.0000 0.0000 0.0000; neighbours 8 P at 3.41 Å, 8 Rb at 3.68–5.21 Å, 8 Co at 3.89 Å
Co ×4 at 0.5000 0.0000 0.7500; neighbours 4 P at 2.21 Å, 4 Co at 2.60 Å, 4 Rb at 3.89 Å
P ×4 at 0.5000 0.5000 0.8395; neighbours 4 Co at 2.21 Å, 4 Rb at 3.41 Å
Volume 92.9 Å³ per formula unit, formation energy -2.84 eV per formula unit
Same arrangement of atoms: CsRu2As2

KCuCl3
Space group P2_1/c (No. 14), 20 atoms in the conventional cell
Cell: a = 3.965 Å, b = 13.668 Å, c = 8.624 Å, β = 96.24 °
K ×4 at 0.7203 0.1708 0.9422; neighbours 9 Cl at 3.06–3.64 Å
Cu ×4 at 0.2616 0.4499 0.8413; neighbours 5 Cl at 2.25–2.85 Å
Cl ×4 at 0.1837 0.0078 0.8227; neighbours 2 Cu at 2.28–2.85 Å, 3 K at 3.13–3.17 Å
Cl ×4 at 0.3170 0.9005 0.4662; neighbours 2 Cu at 2.31 Å, 2 K at 3.25–3.64 Å
Cl ×4 at 0.2287 0.2006 0.2344; neighbours 1 Cu at 2.25 Å, 4 K at 3.06–3.37 Å
Volume 116.1 Å³ per formula unit, formation energy -6.92 eV per formula unit

Ca3BiSb
Space group P1 (No. 1), 5 atoms in the conventional cell
Cell: a = 5.121 Å, b = 5.252 Å, c = 7.464 Å, α = 89.85 °, β = 89.74 °, γ = 89.99 °
Ca ×1 at 0.5025 0.8986 0.9033; neighbours 2 Sb at 3.20 Å, 2 Bi at 3.27 Å, 2 Ca at 3.73 Å
Ca ×1 at 0.4992 0.9004 0.4036; neighbours 2 Sb at 3.13 Å, 2 Bi at 3.18 Å, 6 Ca at 3.67–3.73 Å
Ca ×1 at 0.9995 0.4003 0.3886; neighbours 2 Sb at 3.13 Å, 2 Bi at 3.19 Å, 4 Ca at 3.67 Å
Bi ×1 at 0.4979 0.3996 0.6432; neighbours 6 Ca at 3.18–3.27 Å
Sb ×1 at 0.0008 0.9011 0.1613; neighbours 6 Ca at 3.13–3.20 Å
Volume 200.8 Å³ per formula unit, formation energy -4.38 eV per formula unit

MnFeTi2O6
Space group P1 (No. 1), 10 atoms in the conventional cell
Cell: a = 5.087 Å, b = 5.088 Å, c = 5.526 Å, α = 116.68 °, β = 90.85 °, γ = 119.70 °
Ti ×1 at 0.8543 0.7098 0.5622; neighbours 6 O at 1.86–2.11 Å
Ti ×1 at 0.1465 0.2935 0.4407; neighbours 6 O at 1.86–2.09 Å
Mn ×1 at 0.3558 0.7181 0.0771; neighbours 6 O at 2.09–2.29 Å
Fe ×1 at 0.6462 0.2924 0.9338; neighbours 6 O at 2.02–2.21 Å
O ×1 at 0.7839 0.2240 0.2585; neighbours 2 Ti at 1.88–2.11 Å, 1 Mn at 2.11 Å, 1 Fe at 2.14 Å
O ×1 at 0.4358 0.4785 0.2651; neighbours 2 Ti at 1.87–2.07 Å, 1 Mn at 2.09 Å, 1 Fe at 2.21 Å
O ×1 at 0.0424 0.8302 0.2668; neighbours 2 Ti at 1.86–2.08 Å, 1 Mn at 2.09 Å, 1 Fe at 2.20 Å
O ×1 at 0.2220 0.7795 0.7317; neighbours 2 Ti at 1.87–2.08 Å, 1 Fe at 2.11 Å, 1 Mn at 2.22 Å
O ×1 at 0.5647 0.5067 0.7339; neighbours 2 Ti at 1.88–2.09 Å, 1 Fe at 2.02 Å, 1 Mn at 2.29 Å
O ×1 at 0.9484 0.1674 0.7303; neighbours 2 Ti at 1.86–2.08 Å, 1 Fe at 2.10 Å, 1 Mn at 2.26 Å
Volume 105.7 Å³ per formula unit, formation energy -27.17 eV per formula unit

RbSnO3
Space group Pm-3m (No. 221), 5 atoms in the conventional cell
Cell: a = 4.124 Å
Rb ×1 at 0.0000 0.0000 0.0000; neighbours 12 O at 2.92 Å
Sn ×1 at 0.5000 0.5000 0.5000; neighbours 6 O at 2.06 Å
O ×3 at 0.5000 0.5000 0.0000; neighbours 2 Sn at 2.06 Å, 4 Rb at 2.92 Å
Volume 70.1 Å³ per formula unit, formation energy -7.13 eV per formula unit
Same arrangement of atoms: CuSmO3, SrMoO3, TlAgCl3, EuTiO3